Relaxed crystal structures (calculated, from a machine-learned potential, ±1.2 kcal/mol per atom)

### MgNb4I4O8
Space group Pm (No. 6), 17 atoms in the conventional cell
Cell: a = 4.032 Å, b = 3.778 Å, c = 20.778 Å, β = 90.17 °
Mg ×1 at 0.4996 0.0000 0.4720; neighbours 5 O at 2.00–2.06 Å
Nb ×1 at 0.5637 0.5000 0.9339; neighbours 5 O at 1.76–2.27 Å, 2 I at 2.94 Å
Nb ×1 at 0.0013 0.0000 0.5729; neighbours 5 O at 2.02–2.21 Å, 2 I at 2.91 Å
Nb ×1 at 0.4363 0.0000 0.0655; neighbours 5 O at 1.76–2.27 Å, 2 I at 2.95 Å
Nb ×1 at 0.9989 0.5000 0.4281; neighbours 5 O at 2.02–2.19 Å, 2 I at 2.93 Å
I ×1 at 0.0025 0.5000 0.6793; neighbours 2 Nb at 2.91 Å
I ×1 at 0.9976 0.0000 0.3205; neighbours 2 Nb at 2.93 Å
I ×1 at 0.5024 0.5000 0.1737; neighbours 2 Nb at 2.95 Å
I ×1 at 0.4978 0.0000 0.8262; neighbours 2 Nb at 2.94 Å
O ×1 at 0.4990 0.5000 0.4323; neighbours 2 Nb at 2.02 Å, 2 Mg at 2.06 Å
O ×1 at 0.5012 0.0000 0.5682; neighbours 1 Mg at 2.00 Å, 2 Nb at 2.02 Å
O ×1 at 0.0001 0.5000 0.9294; neighbours 2 Nb at 1.76–2.27 Å
O ×1 at 0.9995 0.0000 0.4663; neighbours 2 Mg at 2.02 Å, 3 Nb at 2.05–2.21 Å
O ×1 at 0.0007 0.5000 0.5336; neighbours 3 Nb at 2.06–2.19 Å
O ×1 at 0.5010 0.5000 0.0321; neighbours 3 Nb at 2.03–2.06 Å
O ×1 at 0.9999 0.0000 0.0706; neighbours 2 Nb at 1.76–2.27 Å
O ×1 at 0.4984 0.0000 0.9676; neighbours 3 Nb at 2.03–2.05 Å
Volume 316.5 Å³ per formula unit, formation energy -819 kcal/mol

### Ag3MgP3O13
Space group P2_1/m (No. 11), 40 atoms in the conventional cell
Cell: a = 7.637 Å, b = 6.269 Å, c = 10.371 Å, β = 106.55 °
Mg ×2 at 0.2565 0.7500 0.8234; neighbours 6 O at 1.96–2.21 Å
Ag ×2 at 0.7222 0.2500 0.7220; neighbours 5 O at 1.97–2.46 Å
Ag ×2 at 0.2715 0.2500 0.6261; neighbours 5 O at 1.94–2.53 Å
Ag ×2 at 0.0000 0.5000 0.0000; neighbours 6 O at 1.97–2.55 Å
P ×2 at 0.7597 0.2500 0.4631; neighbours 4 O at 1.48–1.57 Å
P ×2 at 0.1998 0.2500 0.2983; neighbours 4 O at 1.52–1.54 Å
P ×2 at 0.6636 0.7500 0.0609; neighbours 4 O at 1.48–1.56 Å
O ×2 at 0.5850 0.7500 0.1833; neighbours 1 P at 1.55 Å, 1 Ag at 1.97 Å
O ×4 at 0.2641 0.5673 0.6442; neighbours 1 P at 1.57 Å, 1 Ag at 2.00 Å, 1 Mg at 2.20 Å
O ×2 at 0.1553 0.2500 0.4332; neighbours 1 P at 1.53 Å, 1 Ag at 1.94 Å
O ×4 at 0.7899 0.5502 0.0790; neighbours 1 P at 1.56 Å, 1 Ag at 2.02 Å, 1 Mg at 2.21 Å
O ×2 at 0.4051 0.7500 0.4743; neighbours 1 P at 1.57 Å, 1 Ag at 1.99 Å
O ×2 at 0.1459 0.7500 0.0821; neighbours 3 Ag at 1.97–1.99 Å
O ×2 at 0.9282 0.2500 0.5778; neighbours 1 P at 1.48 Å, 2 Ag at 2.46–2.53 Å
O ×4 at 0.3154 0.0613 0.2740; neighbours 1 P at 1.54 Å, 1 Ag at 1.97 Å
O ×2 at 0.5106 0.7500 0.9354; neighbours 1 P at 1.48 Å, 1 Mg at 1.96 Å
O ×2 at 0.9878 0.7500 0.8032; neighbours 1 P at 1.52 Å, 1 Mg at 2.00 Å, 2 Ag at 2.55 Å
Volume 238.0 Å³ per formula unit, formation energy -720 kcal/mol

### Ta3V7Si6
Space group P-62m (No. 189), 16 atoms in the conventional cell
Cell: a = 7.248 Å, c = 4.891 Å
Ta ×3 at 0.2313 0.0000 0.0000; neighbours 5 Si at 2.57–2.70 Å, 2 Ta at 2.90 Å, 8 V at 3.03–3.11 Å
V ×4 at 0.3333 0.6667 0.7471; neighbours 5 V at 2.42–2.97 Å, 6 Si at 2.52–2.54 Å, 3 Ta at 3.11 Å
V ×3 at 0.7389 0.0000 0.5000; neighbours 5 Si at 2.50–2.67 Å, 6 V at 2.97–3.28 Å, 4 Ta at 3.03 Å
Si ×3 at 0.3906 0.0000 0.5000; neighbours 7 V at 2.50–2.54 Å, 2 Ta at 2.70 Å
Si ×3 at 0.5926 0.0000 0.0000; neighbours 6 V at 2.52–2.67 Å, 3 Ta at 2.57–2.62 Å
Volume 222.5 Å³ per formula unit, formation energy -217 kcal/mol

### ZrAgHg2
Space group Amm2 (No. 38), 8 atoms in the conventional cell
Cell: a = 4.524 Å, b = 2.985 Å, c = 11.734 Å
Zr ×2 at 0.5000 0.5000 0.6967; neighbours 7 Hg at 2.93–3.30 Å, 2 Zr at 2.98 Å, 4 Ag at 3.19 Å
Ag ×2 at 0.0000 0.0000 0.5534; neighbours 7 Hg at 2.91–3.31 Å, 2 Ag at 2.98 Å, 4 Zr at 3.19 Å
Hg ×2 at 0.0000 0.0000 0.8016; neighbours 4 Hg at 2.84–2.98 Å, 3 Ag at 2.91–3.31 Å, 4 Zr at 2.98 Å
Hg ×2 at 0.5000 0.5000 0.4474; neighbours 4 Hg at 2.84–2.98 Å, 3 Zr at 2.93–3.30 Å, 4 Ag at 2.98 Å
Volume 79.2 Å³ per formula unit, formation energy -13 kcal/mol

### Ni5Ga3Sn2
Space group Cmcm (No. 63), 40 atoms in the conventional cell
Cell: a = 4.089 Å, b = 12.198 Å, c = 11.305 Å
Ga ×8 at 0.5000 0.3309 0.4755; neighbours 6 Ni at 2.39–2.65 Å, 4 Ga at 2.89–2.92 Å, 1 Sn at 3.14 Å
Ga ×4 at 0.0000 0.5000 0.5000; neighbours 6 Ni at 2.38–2.47 Å, 2 Sn at 2.86 Å, 4 Ga at 2.92 Å
Ni ×8 at 0.5000 0.1577 0.3758; neighbours 4 Ga at 2.38–2.65 Å, 3 Sn at 2.56–2.75 Å, 4 Ni at 2.61–2.85 Å
Ni ×8 at 0.0000 0.0191 0.3790; neighbours 4 Ga at 2.46–2.54 Å, 3 Sn at 2.60–2.72 Å, 5 Ni at 2.65–2.92 Å
Ni ×4 at 0.5000 0.3376 0.2500; neighbours 2 Ga at 2.55 Å, 4 Sn at 2.57–2.59 Å, 4 Ni at 2.61–2.65 Å
Sn ×4 at 0.0000 0.2078 0.2500; neighbours 8 Ni at 2.56–2.72 Å, 1 Sn at 3.14 Å, 2 Ga at 3.14 Å
Sn ×4 at 0.0000 0.4650 0.2500; neighbours 8 Ni at 2.57–2.75 Å, 2 Ga at 2.86 Å, 1 Sn at 3.14 Å
Volume 141.0 Å³ per formula unit, formation energy -91 kcal/mol

### BaCaSiO4
Space group P6_3mc (No. 186), 56 atoms in the conventional cell
Cell: a = 11.169 Å, c = 7.156 Å
Ba ×6 at 0.8328 0.1672 0.4511; neighbours 10 O at 2.41–3.35 Å
Ba ×2 at 0.3333 0.6667 0.6480; neighbours 10 O at 2.51–2.88 Å, 1 Si at 3.04 Å
Ca ×6 at 0.9411 0.4706 0.7878; neighbours 9 O at 2.42–2.75 Å
Ca ×2 at 0.0000 0.0000 0.7621; neighbours 6 O at 2.33–2.59 Å
Si ×6 at 0.1713 0.8287 0.5028; neighbours 4 O at 1.60–1.65 Å
Si ×2 at 0.6667 0.3333 0.5726; neighbours 4 O at 1.61–1.64 Å, 1 Ba at 3.04 Å
O ×6 at 0.1870 0.8130 0.2838; neighbours 1 Si at 1.60 Å, 1 Ba at 2.41 Å, 2 Ca at 2.75 Å
O ×6 at 0.1753 0.5876 0.9886; neighbours 1 Si at 1.64 Å, 2 Ca at 2.42–2.68 Å, 3 Ba at 2.80–2.88 Å
O ×6 at 0.8262 0.9131 0.5368; neighbours 1 Si at 1.65 Å, 2 Ca at 2.33–2.59 Å, 3 Ba at 2.87–3.35 Å
O ×12 at 0.5897 0.6751 0.5970; neighbours 1 Si at 1.63 Å, 2 Ca at 2.45–2.67 Å, 3 Ba at 2.84–2.96 Å
O ×2 at 0.3333 0.6667 0.2970; neighbours 1 Si at 1.61 Å, 1 Ba at 2.51 Å, 3 Ca at 2.66 Å
Volume 96.6 Å³ per formula unit, formation energy -543 kcal/mol